Crystal structures (computed, ±3 kJ/mol per atom)

MgZn2Co4S8
Space group Cm (No. 8), 30 atoms in the conventional cell
Cell: a = 12.013 Å, b = 7.020 Å, c = 7.136 Å, β = 124.94 °
Mg ×2 at 0.5432 0.0000 0.0099; neighbours 6 S at 2.37–2.91 Å
Zn ×2 at 0.8792 0.0000 0.0864; neighbours 4 S at 2.34–2.39 Å
Zn ×2 at 0.5434 0.5000 0.6271; neighbours 4 S at 2.25–2.65 Å
Co ×2 at 0.5064 0.0000 0.4957; neighbours 6 S at 2.25–2.38 Å, 1 Co at 2.55 Å
Co ×4 at 0.7594 0.7490 0.4861; neighbours 6 S at 2.25–2.41 Å
Co ×2 at 0.3430 0.0000 0.0602; neighbours 4 S at 2.23–2.35 Å, 1 Co at 2.55 Å
S ×2 at 0.7806 0.0000 0.2969; neighbours 2 Co at 2.32 Å, 1 Mg at 2.37 Å, 2 Zn at 2.39–2.65 Å
S ×4 at 0.4871 0.7794 0.7048; neighbours 1 Zn at 2.25 Å, 2 Co at 2.25 Å, 1 Mg at 2.43 Å
S ×2 at 0.7688 0.5000 0.2840; neighbours 4 Co at 2.23–2.34 Å
S ×4 at 0.5155 0.7716 0.2590; neighbours 3 Co at 2.35–2.41 Å, 1 Zn at 2.35 Å, 1 Mg at 2.55 Å
S ×2 at 0.7419 0.0000 0.6866; neighbours 3 Co at 2.33–2.35 Å, 1 Zn at 2.34 Å
S ×2 at 0.7490 0.5000 0.6830; neighbours 3 Co at 2.24–2.29 Å, 1 Zn at 2.26 Å, 1 Mg at 2.91 Å
Volume 246.7 Å³ per formula unit, formation energy -917 kJ/mol

---

MgZnCo4S8
Space group R3m (No. 160), 42 atoms in the conventional cell
Cell: a = 6.691 Å, c = 18.074 Å
Mg ×3 at 0.3333 0.6667 0.8098; neighbours 4 S at 2.31–2.42 Å
Zn ×3 at 0.6667 0.3333 0.8308; neighbours 6 S at 2.56–2.59 Å
Co ×9 at 0.8376 0.6752 0.6667; neighbours 6 S at 2.23–2.28 Å
Co ×3 at 0.0000 0.0000 0.9893; neighbours 6 S at 2.28–2.44 Å
S ×9 at 0.5052 0.0105 0.7342; neighbours 3 Co at 2.28–2.44 Å, 1 Mg at 2.42 Å, 1 Zn at 2.56 Å
S ×9 at 0.8249 0.1751 0.9321; neighbours 3 Co at 2.23–2.28 Å, 1 Zn at 2.59 Å
S ×3 at 0.0000 0.0000 0.7332; neighbours 3 Co at 2.23 Å
S ×3 at 0.3333 0.6667 0.9378; neighbours 3 Co at 2.28 Å, 1 Mg at 2.31 Å
Volume 233.6 Å³ per formula unit, formation energy -808 kJ/mol